# Rb2MoO2F4 polymorphs (computed, from a machine-learned potential, ±1.4 kcal/mol)

a) P-1, 167.3 Å³ per formula unit, relative energy 23.5 kcal/mol; a = 7.098 Å, b = 7.148 Å, c = 7.323 Å, α = 88.5 °, β = 88.5 °, γ = 64.3 °
   Rb: 5 F at 2.67–3.37 Å, 3 O at 2.94–3.14 Å
   Mo: 2 O at 1.72 Å, 4 F at 1.92–2.09 Å
   O: 1 Mo at 1.72 Å, 3 Rb at 2.94–3.14 Å
   F: 1 Mo at 1.92–2.09 Å, 2 to 3 Rb at 2.67–3.37 Å

b) Cmc2_1, 146.0 Å³ per formula unit, relative energy 0.0 kcal/mol; a = 5.906 Å, b = 13.999 Å, c = 7.061 Å
   Rb: 7 to 8 F at 2.79–3.33 Å, 4 O at 2.96–3.09 Å
   Mo: 2 O at 1.71 Å, 4 F at 1.90–2.04 Å
   O: 1 Mo at 1.71 Å, 4 Rb at 2.96–3.09 Å
   F: 1 Mo at 1.90–2.04 Å, 3 to 4 Rb at 2.79–3.33 Å

c) Ama2, 146.6 Å³ per formula unit, relative energy 0.2 kcal/mol; a = 7.037 Å, b = 13.949 Å, c = 5.975 Å
   Rb: 7 to 9 F at 2.76–3.54 Å, 4 O at 2.96–3.23 Å
   Mo: 2 O at 1.71 Å, 4 F at 1.91–2.05 Å
   O: 1 Mo at 1.71 Å, 4 Rb at 2.96–3.23 Å
   F: 1 Mo at 1.91–2.05 Å, 3 to 5 Rb at 2.76–3.54 Å